Relaxed crystal structures (computed, ±5 kJ/mol per atom)

### YPd2Ge
Space group Pnma (No. 62), 16 atoms in the conventional cell
Cell: a = 7.349 Å, b = 7.008 Å, c = 5.518 Å
Y ×4; neighbours 5 Ge at 2.97–3.75 Å, 10 Pd at 3.00–3.54 Å, 4 Y at 3.86–3.87 Å
Ge ×4; neighbours 6 Pd at 2.50–2.63 Å, 5 Y at 2.97–3.75 Å
Pd ×8; neighbours 3 Ge at 2.50–2.63 Å, 4 Pd at 2.78–3.03 Å, 5 Y at 3.00–3.54 Å
Volume 71.0 Å³ per formula unit, formation energy -379 kJ/mol

### YPd2Ge
Space group Cm (No. 8), 8 atoms in the conventional cell
Cell: a = 8.762 Å, b = 3.787 Å, c = 4.697 Å, β = 111.43 °
Y ×2; neighbours 9 Pd at 2.82–3.87 Å, 4 Ge at 2.95–3.14 Å, 4 Y at 3.79–4.70 Å
Ge ×2; neighbours 5 Pd at 2.57–2.72 Å, 4 Y at 2.95–3.14 Å
Pd ×2; neighbours 3 Ge at 2.57–2.72 Å, 4 Pd at 2.79–3.35 Å, 5 Y at 2.91–3.87 Å
Pd ×2; neighbours 2 Ge at 2.58 Å, 4 Pd at 2.79–3.35 Å, 4 Y at 2.82–3.18 Å
Volume 72.5 Å³ per formula unit, formation energy -297 kJ/mol

### Yb3Pd4Ge4
Space group Immm (No. 71), 22 atoms in the conventional cell
Cell: a = 4.093 Å, b = 7.058 Å, c = 13.712 Å
Yb ×2; neighbours 6 Ge at 3.01–3.04 Å, 8 Pd at 3.46 Å, 6 Yb at 3.93–4.09 Å
Yb ×4; neighbours 8 Ge at 2.95–3.76 Å, 6 Pd at 3.02–3.08 Å, 5 Yb at 3.44–4.09 Å
Ge ×4; neighbours 2 Pd at 2.54 Å, 1 Ge at 2.57 Å, 6 Yb at 2.97–3.04 Å
Ge ×4; neighbours 6 Pd at 2.56 Å, 5 Yb at 2.95–3.76 Å
Pd ×8; neighbours 4 Ge at 2.54–2.56 Å, 3 Pd at 2.83–2.98 Å, 5 Yb at 3.02–3.46 Å
Volume 198.0 Å³ per formula unit, formation energy -892 kJ/mol

### Yb2PdGe6
Space group Cmce (No. 64), 72 atoms in the conventional cell
Cell: a = 8.117 Å, b = 7.971 Å, c = 21.796 Å
Yb ×16; neighbours 10 Ge at 2.97–3.34 Å, 2 Pd at 3.12 Å, 6 Yb at 3.99–4.14 Å
Ge ×8; neighbours 1 Pd at 2.48 Å, 3 Ge at 2.50–2.54 Å, 2 Yb at 3.16 Å
Ge ×8; neighbours 1 Pd at 2.48 Å, 3 Ge at 2.50–2.54 Å, 2 Yb at 3.16 Å
Ge ×8; neighbours 2 Ge at 2.44–2.49 Å, 1 Pd at 2.45 Å, 6 Yb at 3.05–3.19 Å
Ge ×16; neighbours 3 Ge at 2.49–2.54 Å, 1 Pd at 2.51 Å, 2 Yb at 3.13 Å
Ge ×8; neighbours 2 Ge at 2.49–2.57 Å, 6 Yb at 2.97–3.34 Å
Pd ×8; neighbours 5 Ge at 2.45–2.51 Å, 4 Yb at 3.12 Å
Volume 176.3 Å³ per formula unit, formation energy -439 kJ/mol